## Tm5X2Bi in I4/mcm (No. 140): X = Ni, Pd and Pt (computed, from a machine-learned potential, ±1.2 kcal/mol per atom)

Tm5Ni2Bi: a 7.574 Å; c 13.113 Å; X–Tm distance 2.82 Å; energy of formation -97 kcal/mol. Tm5Pd2Bi: a 7.726 Å; c 13.152 Å; X–Tm distance 2.92 Å; energy of formation -143 kcal/mol. Tm5Pt2Bi: a 7.721 Å; c 13.199 Å; X–Tm distance 2.88 Å; energy of formation -182 kcal/mol.